## Crystal structures (computed, ±0.7 kcal/mol per atom)

### LiSmEu2O4
Space group Pnma (No. 62), 32 atoms in the conventional cell
Cell: a = 11.461 Å, b = 3.466 Å, c = 11.526 Å
Li ×4 at 0.8467 0.7500 0.5913
Sm ×4 at 0.6411 0.7500 0.2958
Eu ×4 at 0.5982 0.7500 0.8861
Eu ×4 at 0.8650 0.7500 0.0742
O ×4 at 0.7564 0.7500 0.4567
O ×4 at 0.5618 0.7500 0.1090
O ×4 at 0.9739 0.7500 0.8726
O ×4 at 0.7402 0.7500 0.7199
Volume 114.5 Å³ per formula unit, formation energy -575 kcal/mol

---

### LiSrEuTeO6
Space group Pc (No. 7), 20 atoms in the conventional cell
Cell: a = 5.514 Å, b = 5.692 Å, c = 9.479 Å, β = 125.12 °
Sr ×2 at 0.7433 0.2893 0.7513
Li ×2 at 0.5024 0.2629 1.0000
Eu ×2 at 0.2681 0.8131 0.7550
Te ×2 at 0.9995 0.7445 0.9996
O ×2 at 0.1723 0.7825 0.2397
O ×2 at 0.7559 0.0142 0.9565
O ×2 at 0.3064 0.0529 0.5327
O ×2 at 0.6656 0.5653 0.9521
O ×2 at 0.2243 0.5388 0.5509
O ×2 at 0.8623 0.2745 0.2623
Volume 121.7 Å³ per formula unit, formation energy -581 kcal/mol